# Relaxed crystal structures (calculated, machine-learned potential, ±0.05 eV/atom)

MgW2O4
Space group F-43m (No. 216), 56 atoms in the conventional cell
Cell: a = 8.549 Å
Mg ×4; neighbours 4 O at 1.79 Å
Mg ×4; neighbours 4 O at 2.01 Å
W ×16; neighbours 6 O at 2.06–2.20 Å, 3 W at 2.66 Å
O ×16; neighbours 1 Mg at 2.01 Å, 3 W at 2.20 Å
O ×16; neighbours 1 Mg at 1.79 Å, 3 W at 2.06 Å
Volume 78.1 Å³ per formula unit, formation energy -1.966 eV/atom
Same arrangement of atoms: ZnMo2O4, ZnW2O4

---

Sn2P2O7
Space group P4_1 (No. 76), 88 atoms in the conventional cell
Cell: a = 6.907 Å, c = 26.526 Å
Sn ×4; neighbours 4 O at 2.18–2.85 Å
Sn ×4; neighbours 5 O at 2.17–2.93 Å
Sn ×4; neighbours 4 O at 2.16–2.84 Å
Sn ×4; neighbours 4 O at 2.17–2.86 Å
P ×4; neighbours 4 O at 1.48–1.62 Å
P ×4; neighbours 4 O at 1.49–1.61 Å
P ×4; neighbours 4 O at 1.50–1.61 Å
P ×4; neighbours 4 O at 1.50–1.61 Å
O ×4; neighbours 1 P at 1.48 Å, 1 Sn at 2.93 Å
O ×4; neighbours 1 P at 1.55 Å, 2 Sn at 2.27–2.32 Å
O ×4; neighbours 1 P at 1.52 Å, 1 Sn at 2.17 Å
O ×4; neighbours 1 P at 1.49 Å, 2 Sn at 2.77–2.86 Å
O ×4; neighbours 1 P at 1.52 Å, 1 Sn at 2.17 Å
O ×4; neighbours 1 P at 1.56 Å, 2 Sn at 2.26–2.32 Å
O ×4; neighbours 1 P at 1.52 Å, 1 Sn at 2.18 Å
O ×4; neighbours 2 P at 1.61 Å
O ×4; neighbours 1 P at 1.53 Å, 2 Sn at 2.21–2.84 Å
O ×4; neighbours 1 P at 1.52 Å, 1 Sn at 2.28 Å
O ×4; neighbours 1 P at 1.53 Å, 2 Sn at 2.18–2.85 Å
O ×4; neighbours 2 P at 1.61 Å
O ×4; neighbours 1 P at 1.50 Å, 1 Sn at 2.18 Å
O ×4; neighbours 1 P at 1.50 Å, 1 Sn at 2.16 Å
Volume 158.2 Å³ per formula unit, formation energy -2.141 eV/atom

---

Nd2Fe2Se2O3
Space group I4/mmm (No. 139), 18 atoms in the conventional cell
Cell: a = 3.997 Å, c = 18.309 Å
Nd ×4; neighbours 4 O at 2.32 Å, 5 Se at 3.24–3.93 Å
Fe ×4; neighbours 2 O at 2.00 Å, 4 Se at 2.71 Å
Se ×4; neighbours 4 Fe at 2.71 Å, 5 Nd at 3.24–3.93 Å
O ×4; neighbours 4 Nd at 2.32 Å
O ×2; neighbours 4 Fe at 2.00 Å
Volume 146.3 Å³ per formula unit, formation energy -2.293 eV/atom
Same arrangement of atoms: La2Mn2Se2O3, Pr2Mn2Se2O3, Pr2Fe2Se2O3, Ce2Mn2Se2O3

---

K4PtMo6O26
Space group P-1 (No. 2), 74 atoms in the conventional cell
Cell: a = 10.151 Å, b = 10.689 Å, c = 12.492 Å, α = 65.32 °, β = 80.77 °, γ = 63.66 °
K ×2; neighbours 10 O at 2.64–3.53 Å
K ×2; neighbours 10 O at 2.69–3.25 Å
K ×2; neighbours 11 O at 2.72–3.48 Å
K ×2; neighbours 9 O at 2.72–3.44 Å
Mo ×2; neighbours 6 O at 1.71–2.30 Å
Mo ×2; neighbours 6 O at 1.71–2.29 Å
Mo ×2; neighbours 6 O at 1.71–2.50 Å
Mo ×2; neighbours 6 O at 1.71–2.47 Å
Mo ×2; neighbours 6 O at 1.71–2.31 Å
Mo ×2; neighbours 6 O at 1.71–2.30 Å
Pt ×2; neighbours 6 O at 1.83–2.03 Å
O ×2; neighbours 1 Mo at 1.71 Å, 2 K at 2.77–3.50 Å
O ×2; neighbours 1 Mo at 1.71 Å, 1 K at 2.72 Å
O ×2; neighbours 1 Mo at 1.72 Å, 3 K at 2.72–2.96 Å
O ×2; neighbours 1 Mo at 1.71 Å, 2 K at 2.73–3.11 Å
O ×2; neighbours 1 Mo at 1.71 Å, 2 K at 2.76–2.99 Å
O ×2; neighbours 1 Mo at 1.71 Å, 2 K at 2.81–2.94 Å
O ×2; neighbours 1 Mo at 1.72 Å, 2 K at 2.81–2.89 Å
O ×2; neighbours 1 Mo at 1.71 Å, 2 K at 2.64–2.89 Å
O ×2; neighbours 1 Mo at 1.71 Å, 2 K at 2.78–2.91 Å
O ×2; neighbours 1 Mo at 1.71 Å, 2 K at 2.77–2.93 Å
O ×2; neighbours 1 Mo at 1.72 Å, 3 K at 2.82–3.31 Å
O ×2; neighbours 1 Mo at 1.71 Å, 2 K at 2.77–3.53 Å
O ×2; neighbours 2 Mo at 1.92 Å, 1 K at 3.46 Å
O ×2; neighbours 2 Mo at 1.92–1.97 Å, 2 K at 2.93–3.14 Å
O ×2; neighbours 1 Pt at 1.83 Å, 1 Mo at 2.50 Å, 1 K at 3.44 Å
O ×2; neighbours 2 Mo at 1.89–1.97 Å, 1 K at 2.69 Å
O ×2; neighbours 2 Mo at 1.92–1.95 Å, 1 K at 2.80 Å
O ×2; neighbours 2 Mo at 1.91–1.92 Å
O ×2; neighbours 1 Pt at 1.86 Å, 1 Mo at 2.47 Å, 1 K at 2.79 Å
O ×2; neighbours 2 Mo at 1.90–1.95 Å, 1 K at 2.75 Å
O ×2; neighbours 1 Pt at 1.90 Å, 2 Mo at 2.27–2.29 Å
O ×2; neighbours 1 Pt at 1.89 Å, 2 Mo at 2.30 Å
O ×2; neighbours 1 Pt at 2.01 Å, 3 Mo at 2.25–2.30 Å, 1 K at 3.25 Å
O ×2; neighbours 1 Pt at 2.03 Å, 3 Mo at 2.21–2.27 Å
O ×2; neighbours 3 K at 2.85–3.48 Å
O ×2; neighbours 3 K at 2.90–3.17 Å
Volume 551.6 Å³ per formula unit, formation energy -1.500 eV/atom

---

BaSrSmSeO6
Space group P1 (No. 1), 20 atoms in the conventional cell
Cell: a = 5.788 Å, b = 5.987 Å, c = 8.359 Å, α = 90.77 °, β = 90.41 °, γ = 90.09 °
Ba ×1; neighbours 12 O at 2.55–3.45 Å
Ba ×1; neighbours 11 O at 2.59–3.27 Å
Sr ×1; neighbours 10 O at 2.42–3.36 Å
Sr ×1; neighbours 11 O at 2.53–3.26 Å
Sm ×1; neighbours 6 O at 2.10–2.41 Å
Sm ×1; neighbours 6 O at 2.07–2.38 Å
Se ×1; neighbours 3 O at 1.77–1.80 Å
Se ×1; neighbours 6 O at 1.79–1.85 Å
O ×1; neighbours 1 Se at 1.79 Å, 1 Sm at 2.35 Å, 2 Ba at 2.61–2.83 Å, 1 Sr at 3.08 Å
O ×1; neighbours 1 Se at 1.80 Å, 1 Sm at 2.34 Å, 2 Ba at 2.81–3.39 Å, 2 Sr at 2.84–3.02 Å
O ×1; neighbours 1 Sm at 2.12 Å, 2 Ba at 2.55–2.59 Å, 2 Sr at 3.26–3.36 Å
O ×1; neighbours 1 Se at 1.85 Å, 1 Sm at 2.38 Å, 2 Sr at 2.74–3.06 Å, 2 Ba at 2.82–3.09 Å
O ×1; neighbours 1 Se at 1.77 Å, 1 Sm at 2.38 Å, 2 Sr at 2.53–3.26 Å, 2 Ba at 2.89–3.45 Å
O ×1; neighbours 1 Se at 1.81 Å, 1 Sm at 2.32 Å, 2 Sr at 2.90 Å, 2 Ba at 2.95–3.24 Å
O ×1; neighbours 1 Sm at 2.10 Å, 2 Sr at 2.42–2.55 Å, 1 Ba at 3.27 Å
O ×1; neighbours 1 Se at 1.84 Å, 1 Sm at 2.37 Å, 2 Sr at 2.81–2.97 Å, 2 Ba at 2.96 Å
O ×1; neighbours 1 Se at 1.81 Å, 1 Sm at 2.40 Å, 2 Sr at 2.77–3.04 Å, 2 Ba at 2.95–3.11 Å
O ×1; neighbours 1 Sm at 2.07 Å, 1 Sr at 2.47 Å, 2 Ba at 2.87–3.07 Å
O ×1; neighbours 1 Se at 1.79 Å, 1 Sm at 2.41 Å, 2 Ba at 2.74–3.27 Å, 2 Sr at 2.75–3.08 Å
O ×1; neighbours 1 Se at 1.80 Å, 1 Sm at 2.30 Å, 1 Sr at 2.57 Å, 2 Ba at 2.91 Å
Volume 144.8 Å³ per formula unit, formation energy -2.522 eV/atom

---

LiC2N2
Space group Cm (No. 8), 20 atoms in the conventional cell
Cell: a = 7.986 Å, b = 9.810 Å, c = 3.496 Å, β = 96.28 °
Li ×4; neighbours 4 N at 1.98–2.25 Å
C ×4; neighbours 1 N at 1.16 Å, 1 C at 1.48 Å
C ×2; neighbours 1 N at 1.17 Å
C ×2; neighbours 1 N at 1.25 Å, 2 C at 1.48 Å
N ×2; neighbours 1 C at 1.25 Å, 2 Li at 2.02 Å
N ×4; neighbours 1 C at 1.16 Å, 2 Li at 2.10–2.25 Å
N ×2; neighbours 1 C at 1.17 Å, 2 Li at 1.98 Å
Volume 68.1 Å³ per formula unit, formation energy 0.117 eV/atom


# Relaxed crystal structure (±0.7 kcal/mol per atom)

### Li5FeO4
Space group P1 (No. 1), 40 atoms in the conventional cell
Cell: a = 5.476 Å, b = 6.680 Å, c = 10.833 Å, α = 89.57 °, β = 76.72 °, γ = 89.60 °
Li ×1 at 0.9014 0.2486 0.6948
Li ×1 at 0.9774 0.2550 0.3487
Li ×1 at 0.8936 0.9811 0.2036
Li ×1 at 0.8854 0.5258 0.2002
Li ×1 at 0.7349 0.9800 0.9159
Li ×1 at 0.6844 0.5312 0.9341
Li ×1 at 0.8092 0.0207 0.5590
Li ×1 at 0.6144 0.7536 0.7912
Li ×1 at 0.4915 0.2453 0.8329
Li ×1 at 0.4947 0.5155 0.6666
Li ×1 at 0.3871 0.9684 0.6993
Li ×1 at 0.5188 0.7517 0.1743
Li ×1 at 0.4387 0.2576 0.2245
Li ×1 at 0.2189 0.9761 0.4241
Li ×1 at 0.3236 0.0332 0.0641
Li ×1 at 0.0864 0.4698 0.8058
Li ×1 at 0.1901 0.5222 0.4389
Li ×1 at 0.3040 0.4731 0.0693
Li ×1 at 0.0138 0.7432 0.6527
Li ×1 at 0.1141 0.7466 0.2958
Fe ×1 at 0.8357 0.2530 0.0479
Fe ×1 at 0.3341 0.2427 0.5554
Fe ×1 at 0.1724 0.7602 0.9381
Fe ×1 at 0.6753 0.7388 0.4365
O ×1 at 0.9071 0.7337 0.8570
O ×1 at 0.8384 0.2691 0.8761
O ×1 at 0.8916 0.9627 0.3775
O ×1 at 0.8978 0.5357 0.3677
O ×1 at 0.6450 0.7652 0.6167
O ×1 at 0.5884 0.2266 0.6465
O ×1 at 0.6415 0.0269 0.1078
O ×1 at 0.6264 0.4742 0.1122
O ×1 at 0.3774 0.5313 0.8754
O ×1 at 0.3996 0.9675 0.8805
O ×1 at 0.4028 0.7454 0.3600
O ×1 at 0.3102 0.2517 0.3904
O ×1 at 0.1619 0.4741 0.6278
O ×1 at 0.1230 0.0220 0.6137
O ×1 at 0.1430 0.7524 0.1159
O ×1 at 0.0958 0.2507 0.1355
Volume 96.4 Å³ per formula unit, formation energy -458 kcal/mol